Pa bromides (computed, from a machine-learned potential, ±0.04 eV per atom of the compound)

| compound | Br per Pa | formation energy per Pa (eV) | formation energy per Br (eV) |
| --- | --- | --- | --- |
| PaBr4 | 4.00 | -8.48 | -2.12 |
| PaBr5 | 5.00 | -9.28 | -1.86 |

---

Mixtures of solids and their lowest-energy products at 0 K

4 PaBr5 + 5 Th -> 4 Pa + 5 ThBr4   -11.92 ± 0.6 eV
LaCl3 + BCl3: no products of lower energy found
In2O3 + OsO2: no products of lower energy found
3 CuTe + U -> Cu + Cu2Te + UTe2   -2.87 ± 0.3 eV
NdCl3 + Pd: no products of lower energy found
NbF5 + ReF7: no products of lower energy found
CeO2 + PtO2: no products of lower energy found
CdSe + SnSe: no products of lower energy found

---

PaBr5 + TmBr3: no products of lower energy found
Zr3N4 + 4 Mn → Mn4N + 3 ZrN   -14 ± 20 kcal/mol

---

3 PaBr5 + 5 Pm = 3 Pa + 5 PmBr3   -13.42 ± 0.5 eV
2 As2O5 + 4 NiO = Ni3As2O8 + NiAs2O6   -3.40 ± 0.4 eV
2 CrO3 + 3 Ni = Cr2O3 + 3 NiO   -6.97 ± 0.2 eV
RuF4 + ErF3: no products of lower energy found
Np2S5 + ReS2: no products of lower energy found
CaCl2 + Sm = Ca + SmCl2   -0.01 ± 0.08 eV
RhCl3 + HCl: no products of lower energy found
K2Te + Mo: no products of lower energy found
DyI3 + HoI3: no products of lower energy found
2 AsI3 + 3 Pt = PtAs2 + 2 PtI3   -1.34 ± 0.2 eV

---

PaBr5 + AsBr3: no products of lower energy found

EuTe + Pt: no products of lower energy found

CaF2 + Pb: no products of lower energy found

4 MnSe + 2 Cs2Se → Cs2Mn3Se4 + Cs2MnSe2
Formation energies (kcal/mol): MnSe -44.2; Cs2Se -89.4; Cs2Mn3Se4 -256.3; Cs2MnSe2 -153.6.
ΔE = 1×(-256.3) + 1×(-153.6) − 4×(-44.2) − 2×(-89.4) ≈ -54 ± 10 kcal/mol

---

PaBr5 + Bi -> BiBr + PaBr4   -3 ± 3 kcal/mol
CeI3 + AcI3: no products of lower energy found
BaS + Tm: no products of lower energy found
NaBr + TaBr5: no products of lower energy found
2 P2S5 + 5 Pd -> Pd3P2S8 + 2 PdPS   -113 ± 15 kcal/mol
NaCl + Tm: no products of lower energy found

---

PaBr5 + ScBr3: no products of lower energy found

HgBr2 + IrBr3: no products of lower energy found

BaTe + Pr2Te3: no products of lower energy found

Er2Te3 + PuTe2: no products of lower energy found

B2S3 + 2 Al = 2 B + Al2S3
Formation energies (kJ/mol): B2S3 -277; Al 0; B 0; Al2S3 -638.
ΔE = 2×(0) + 1×(-638) − 1×(-277) − 2×(0) = -361 ± 20 kJ/mol

2 Ta2O5 + La2O3 = LaTa3O9 + LaTaO4
Formation energies (kJ/mol): Ta2O5 -2072.4; La2O3 -1791.9; LaTa3O9 -4152.8; LaTaO4 -2044.2.
ΔE = 1×(-4152.8) + 1×(-2044.2) − 2×(-2072.4) − 1×(-1791.9) ≈ -260 ± 30 kJ/mol

CCl3 + FeCl3: no products of lower energy found

MnCl2 + BiCl3: no products of lower energy found

PrN + Mn3N2: no products of lower energy found

18 PdSe2 + 18 Ce = 9 Ce2Se3 + Pd4Se + 2 Pd7Se4
Formation energies (kJ/mol): PdSe2 -94.28; Ce 0.00; Ce2Se3 -1085.33; Pd4Se -94.24; Pd7Se4 -324.97.
ΔE = 9×(-1085.33) + 1×(-94.24) + 2×(-324.97) − 18×(-94.28) − 18×(0.00) ≈ -8815 ± 150 kJ/mol

---

PaBr5 + 5 Cs ⟶ Pa + 5 CsBr   -1105 ± 20 kJ/mol
SrCl2 + Pb: no products of lower energy found
SbCl3 + 5 Cu ⟶ 3 CuCl + Cu2Sb   -35 ± 17 kJ/mol
Lu2S3 + 2 Pr ⟶ Lu + LuS + 2 PrS   -189 ± 20 kJ/mol
RhCl3 + NdCl3: no products of lower energy found
6 BN + 6 Pr ⟶ PrB4 + 2 PrN + Pr3B2N4   -615 ± 150 kJ/mol
TlI3 + 3 Cs ⟶ Tl + 3 CsI   -915 ± 13 kJ/mol
CsI + Ag: no products of lower energy found

---

PaBr5 + CrBr3: no products of lower energy found
LaF3 + Sc: no products of lower energy found
YBr3 + CrBr3: no products of lower energy found
3 Tl2O + 2 Ce -> 6 Tl + Ce2O3   -316 ± 5 kcal/mol
PdTe2 + 2 Cu -> Cu2Te + PdTe   -3 ± 4 kcal/mol
5 VF5 + 3 Ta -> 3 TaF5 + 5 VF2   -594 ± 15 kcal/mol
PdF2 + VF5 -> PdF3 + VF4   -1 ± 1.5 kcal/mol
CCl3 + Gd -> C + GdCl3   -216 ± 2 kcal/mol

---

3 PaBr5 + 5 Ho ⟶ 3 Pa + 5 HoBr3   -12.90 ± 0.5 eV
PdF2 + 2 XeF4 ⟶ PdF4 + 2 XeF3   -0.79 ± 0.09 eV